Median bond lengths in relaxed crystals (calculated)

bond,neighbours,"average length, median (Å)","average length, middle 80% (Å)",crystals,example
In(I)–I,6,3.22,2.89–3.44,9,K2InGaI6

* * *

{"bond": "In–I", "neighbours": "4", "average length, median (Å)": "2.72", "average length, middle 80% (Å)": "2.71–2.75", "crystals": "12", "example": "InI2"}
{"bond": "In–I", "neighbours": "6", "average length, median (Å)": "2.93", "average length, middle 80% (Å)": "2.87–3.23", "crystals": "42", "example": "K2InAuI6"}
{"bond": "In–I", "neighbours": "8", "average length, median (Å)": "3.60", "average length, middle 80% (Å)": "3.50–3.62", "crystals": "5", "example": "CdIn4I6"}

* * *

bond       neighbours  average length, median (Å)  average length, middle 80% (Å)  crystals  example
Si(IV)–Se  4           2.26                        2.24–2.28                       19        Cd4SiSe6

* * *

bond	neighbours	average length, median (Å)	average length, middle 80% (Å)	crystals	example
Lu–O	4	2.12	2.10–2.21	4	Rb3LuO3
Lu–O	5	2.24	2.14–2.26	7	LuP2O2
Lu–O	6	2.21	2.17–2.25	171	LuFe2O4
Lu–O	7	2.29	2.27–2.35	44	BaCuLu2O5
Lu–O	8	2.33	2.29–2.37	101	Ba8Cu16Y3LuO32
Lu–O	9	2.40	2.38–2.45	6	Lu6H40N8O49
Lu–O	12	2.67	2.52–2.79	13	MgLu2TiO6

* * *

bond,neighbours,"average length, median (Å)","average length, middle 80% (Å)",crystals,example
Lu(III)–S,6,2.67,2.64–2.70,26,BaLu2S4
Lu(III)–S,7,2.74,2.71–2.78,5,LaLu3S6

* * *

Lu–Se: neighbours 6; average length, median 2.79 Å; average length, middle 80% 2.77–2.81 Å; crystals 29; example PrLuSe3.